Crystal structures (computed, machine-learned potential, ±5 kJ/mol per atom)

OsHgPb2
Space group Fm-3m (No. 225), 16 atoms in the conventional cell
Cell: a = 7.027 Å
Hg ×4 at 0.0000 0.5000 0.0000; neighbours 8 Pb at 3.04 Å
Os ×4 at 0.0000 0.0000 0.0000; neighbours 8 Pb at 3.04 Å
Pb ×8 at 0.2500 0.2500 0.2500; neighbours 4 Os at 3.04 Å, 4 Hg at 3.04 Å, 6 Pb at 3.51 Å
Volume 86.7 Å³ per formula unit, formation energy 328 kJ/mol
Same arrangement of atoms: Er2ZnAl, Eu2RhCu, MgAc2Ga, Ca2PdCu

---

Na3AlHf3Si3S3O24
Space group P1 (No. 1), 111 atoms in the conventional cell
Cell: a = 8.769 Å, b = 8.825 Å, c = 22.395 Å, α = 88.97 °, β = 89.51 °, γ = 60.37 °
Na: neighbours 5 to 8 O at 2.21–2.96 Å
Hf: neighbours 6 O at 1.91–2.29 Å
Al: neighbours 4 to 6 O at 1.72–2.30 Å
Si: neighbours 4 O at 1.59–1.65 Å
S: neighbours 4 O at 1.42–1.51 Å
O: neighbours 0 to 1 S at 1.42–1.51 Å, 0 to 1 Al at 1.72–2.30 Å, 0 to 1 Si at 1.59–1.65 Å, 0 to 2 Na at 2.21–2.96 Å, 0 to 1 Hf at 1.91–2.29 Å
Volume 502.0 Å³ per formula unit, formation energy -9717 kJ/mol

---

Mg8Mn3N9
Space group C2/m (No. 12), 40 atoms in the conventional cell
Cell: a = 15.609 Å, b = 4.305 Å, c = 6.952 Å, β = 108.16 °
Mg ×4 at 0.8273 0.5000 0.0751; neighbours 5 N at 2.10–2.24 Å
Mg ×4 at 0.9594 0.0000 0.2567; neighbours 6 N at 2.07–2.48 Å
Mg ×4 at 0.1390 0.0000 0.1936; neighbours 5 N at 2.17–2.24 Å
Mg ×4 at 0.0897 0.5000 0.4688; neighbours 5 N at 2.07–2.29 Å
Mn ×2 at 0.0000 0.5000 0.0000; neighbours 6 N at 2.05–2.68 Å
Mn ×4 at 0.7872 0.0000 0.3060; neighbours 3 N at 1.72–1.75 Å
N ×4 at 0.8165 0.0000 0.0833; neighbours 1 Mn at 1.75 Å, 5 Mg at 2.16–2.24 Å
N ×2 at 0.0000 0.0000 0.0000; neighbours 4 Mg at 2.07–2.17 Å, 2 Mn at 2.15 Å
N ×4 at 0.1705 0.5000 0.2460; neighbours 2 Mn at 1.74–2.68 Å, 4 Mg at 2.21–2.28 Å
N ×4 at 0.9627 0.5000 0.2584; neighbours 1 Mn at 2.05 Å, 5 Mg at 2.07–2.29 Å
N ×4 at 0.8829 0.0000 0.5131; neighbours 1 Mn at 1.72 Å, 5 Mg at 2.17–2.48 Å
Volume 221.9 Å³ per formula unit, formation energy -1127 kJ/mol

---

Li2SnV3O8
Space group P-1 (No. 2), 28 atoms in the conventional cell
Cell: a = 5.843 Å, b = 6.050 Å, c = 10.183 Å, α = 73.63 °, β = 89.86 °, γ = 61.27 °
Li ×2 at 0.0723 0.8644 0.1879; neighbours 4 O at 1.92–2.19 Å
Li ×2 at 0.5636 0.8666 0.6884; neighbours 4 O at 1.94–2.17 Å
V ×1 at 0.0000 0.5000 0.0000; neighbours 6 O at 1.89–1.99 Å
V ×1 at 0.5000 0.5000 0.0000; neighbours 6 O at 1.98–2.05 Å
V ×1 at 0.0000 0.5000 0.5000; neighbours 6 O at 1.91–2.00 Å
V ×1 at 0.5000 0.5000 0.5000; neighbours 6 O at 2.00–2.05 Å
V ×2 at 0.7558 0.4984 0.2512; neighbours 6 O at 1.97–2.05 Å
Sn ×1 at 0.5000 0.0000 0.0000; neighbours 6 O at 2.04–2.07 Å
Sn ×1 at 0.0000 0.0000 0.5000; neighbours 6 O at 2.05–2.07 Å
O ×2 at 0.8624 0.2994 0.1131; neighbours 3 V at 1.89–2.01 Å, 1 Li at 2.19 Å
O ×2 at 0.3390 0.2984 0.6144; neighbours 3 V at 1.91–2.01 Å, 1 Li at 2.17 Å
O ×2 at 0.6407 0.7361 0.8899; neighbours 1 Li at 1.95 Å, 2 V at 1.98–2.05 Å, 1 Sn at 2.06 Å
O ×2 at 0.1354 0.7309 0.3912; neighbours 1 Li at 1.96 Å, 2 V at 2.00 Å, 1 Sn at 2.07 Å
O ×2 at 0.8681 0.7306 0.1199; neighbours 1 Li at 1.95 Å, 2 V at 1.99–2.00 Å, 1 Sn at 2.07 Å
O ×2 at 0.3570 0.7340 0.6247; neighbours 1 Li at 1.94 Å, 2 V at 1.97–2.05 Å, 1 Sn at 2.05 Å
O ×2 at 0.4031 0.7320 0.1185; neighbours 1 Li at 1.92 Å, 2 V at 1.98–2.05 Å, 1 Sn at 2.04 Å
O ×2 at 0.8937 0.7359 0.6156; neighbours 1 Li at 1.94 Å, 2 V at 1.97–2.04 Å, 1 Sn at 2.05 Å
Volume 149.5 Å³ per formula unit, formation energy -3221 kJ/mol

---

Sm2Fe17N3
Space group R-3m (No. 166), 66 atoms in the conventional cell
Cell: a = 8.678 Å, c = 12.591 Å
Sm ×6 at 0.3333 0.6667 0.3244; neighbours 3 N at 2.51 Å, 16 Fe at 3.11–3.34 Å
Fe ×9 at 0.1667 0.8333 0.8333; neighbours 10 Fe at 2.46–2.66 Å, 2 Sm at 3.34 Å
Fe ×18 at 0.2821 0.2821 0.0000; neighbours 1 N at 1.89 Å, 10 Fe at 2.45–2.73 Å, 2 Sm at 3.14 Å
Fe ×18 at 0.1623 0.8377 0.1805; neighbours 1 N at 1.93 Å, 9 Fe at 2.48–2.70 Å, 2 Sm at 3.15–3.18 Å
Fe ×6 at 0.3333 0.6667 0.5716; neighbours 13 Fe at 2.39–2.73 Å, 1 Sm at 3.11 Å
N ×9 at 0.1667 0.8333 0.3333; neighbours 4 Fe at 1.89–1.93 Å, 2 Sm at 2.51 Å
Volume 273.7 Å³ per formula unit, formation energy -440 kJ/mol
Same arrangement of atoms: Dy2Fe17N3, Tb2Fe17N3, Pr2Fe17N3, Ce2Fe17N3

---

BaH2I2O7
Space group C2/c (No. 15), 48 atoms in the conventional cell
Cell: a = 13.083 Å, b = 7.944 Å, c = 8.982 Å, β = 131.18 °
Ba ×4 at 0.0000 0.1394 0.7500; neighbours 11 O at 2.67–3.15 Å
H ×8 at 0.4666 0.2333 0.6372; neighbours 1 O at 0.97 Å
I ×8 at 0.3132 0.0366 0.8037; neighbours 3 O at 1.79–1.82 Å
O ×4 at 0.5000 0.3029 0.7500; neighbours 2 H at 0.97 Å, 1 Ba at 2.67 Å
O ×8 at 0.3145 0.9075 0.4995; neighbours 1 I at 1.80 Å, 2 Ba at 2.88–3.15 Å
O ×8 at 0.4128 0.1557 0.4058; neighbours 1 I at 1.82 Å, 1 Ba at 2.83 Å
O ×8 at 0.1451 0.0482 0.1323; neighbours 1 I at 1.79 Å, 2 Ba at 2.71–3.10 Å
Volume 175.6 Å³ per formula unit, formation energy -1367 kJ/mol

---

Ba2HgSb
Space group Fm-3m (No. 225), 16 atoms in the conventional cell
Cell: a = 8.263 Å
Ba ×8 at 0.2500 0.2500 0.7500; neighbours 4 Sb at 3.58 Å, 4 Hg at 3.58 Å, 6 Ba at 4.13 Å
Hg ×4 at 0.0000 0.5000 0.0000; neighbours 8 Ba at 3.58 Å
Sb ×4 at 0.5000 0.5000 0.0000; neighbours 8 Ba at 3.58 Å
Volume 141.1 Å³ per formula unit, formation energy -359 kJ/mol
Same arrangement of atoms: MgHo2Al, NaAc2Sn, Gd2CdHg, Pm2AgGe

---

Mn4Al11
Space group P-1 (No. 2), 15 atoms in the conventional cell
Cell: a = 5.020 Å, b = 5.047 Å, c = 8.765 Å, α = 74.58 °, β = 89.83 °, γ = 79.55 °
Mn ×2 at 0.7113 0.1484 0.4012; neighbours 10 Al at 2.39–2.74 Å, 3 Mn at 3.08–3.27 Å
Mn ×2 at 0.3354 0.6112 0.1327; neighbours 10 Al at 2.37–2.74 Å, 2 Mn at 3.17 Å
Al ×1 at 0.0000 0.0000 0.0000; neighbours 2 Mn at 2.37 Å, 10 Al at 2.74–2.90 Å
Al ×2 at 0.0534 0.8216 0.3238; neighbours 3 Mn at 2.39–2.74 Å, 6 Al at 2.57–2.93 Å
Al ×2 at 0.1954 0.2722 0.3678; neighbours 4 Mn at 2.49–2.61 Å, 7 Al at 2.61–3.00 Å
Al ×2 at 0.1543 0.5332 0.8733; neighbours 4 Mn at 2.54–2.69 Å, 7 Al at 2.61–2.92 Å
Al ×2 at 0.5082 0.8930 0.8751; neighbours 4 Mn at 2.54–2.74 Å, 7 Al at 2.63–2.92 Å
Al ×2 at 0.4309 0.3295 0.6266; neighbours 4 Mn at 2.53–2.71 Å, 7 Al at 2.57–3.00 Å
Volume 210.3 Å³ per formula unit, formation energy -357 kJ/mol

---

Crystal structures (±0.05 eV per atom)

### LiHo2Os
Space group Fm-3m (No. 225), 16 atoms in the conventional cell
Cell: a = 6.850 Å
Li ×4 at 0.0000 0.0000 0.0000; neighbours 8 Ho at 2.97 Å
Ho ×8 at 0.7500 0.7500 0.7500; neighbours 4 Li at 2.97 Å, 4 Os at 2.97 Å, 6 Ho at 3.43 Å
Os ×4 at 0.5000 0.5000 0.5000; neighbours 8 Ho at 2.97 Å
Volume 80.4 Å³ per formula unit, formation energy -0.81 eV per formula unit

### MgP3NO9
Space group P1 (No. 1), 14 atoms in the conventional cell
Cell: a = 6.275 Å, b = 6.413 Å, c = 6.431 Å, α = 108.39 °, β = 105.63 °, γ = 105.26 °
Mg ×1 at 0.9732 0.9699 0.9969; neighbours 6 O at 2.00–2.29 Å
P ×1 at 0.9702 0.5032 0.0857; neighbours 4 O at 1.47–1.64 Å
P ×1 at 0.0440 0.9140 0.4941; neighbours 4 O at 1.47–1.64 Å
P ×1 at 0.5046 0.1127 0.9010; neighbours 4 O at 1.48–1.55 Å
N ×1 at 0.4876 0.4743 0.5287
O ×1 at 0.3312 0.0598 0.6523; neighbours 2 P at 1.54–1.64 Å
O ×1 at 0.6779 0.3720 0.9910; neighbours 2 P at 1.54–1.64 Å
O ×1 at 0.0364 0.6536 0.3600; neighbours 2 P at 1.59 Å
O ×1 at 0.9224 0.9047 0.6583; neighbours 1 P at 1.47 Å, 1 Mg at 2.00 Å
O ×1 at 0.6126 0.9340 0.9045; neighbours 1 P at 1.48 Å, 1 Mg at 2.11 Å
O ×1 at 0.0708 0.3183 0.0648; neighbours 1 P at 1.47 Å, 1 Mg at 2.02 Å
O ×1 at 0.0089 0.6607 0.9637; neighbours 1 P at 1.47 Å, 1 Mg at 2.01 Å
O ×1 at 0.3750 0.1032 0.0745; neighbours 1 P at 1.55 Å, 1 Mg at 2.29 Å
O ×1 at 0.9853 0.0197 0.3247; neighbours 1 P at 1.47 Å, 1 Mg at 2.01 Å
Volume 218.7 Å³ per formula unit, formation energy -25.57 eV per formula unit

---

Crystal structures (±5 kJ/mol per atom)

K2OsN2O10
Space group P2_1/c (No. 14), 60 atoms in the conventional cell
Cell: a = 9.065 Å, b = 15.698 Å, c = 6.953 Å, β = 104.60 °
K ×4 at 0.2102 0.8517 0.3894; neighbours 9 O at 2.66–3.32 Å
K ×4 at 0.8317 0.5861 0.1166; neighbours 9 O at 2.70–3.39 Å
Os ×4 at 0.6652 0.0210 0.0615; neighbours 4 O at 1.75–1.95 Å, 2 N at 2.17 Å
N ×4 at 0.8758 0.9469 0.1395; neighbours 2 O at 1.23 Å, 1 Os at 2.18 Å
N ×4 at 0.7871 0.1415 0.1020; neighbours 2 O at 1.24 Å, 1 Os at 2.17 Å
O ×4 at 0.5713 0.7733 0.2907; neighbours 2 O at 1.27 Å
O ×4 at 0.5407 0.8274 0.4100; neighbours 1 O at 1.27 Å, 2 K at 2.99 Å
O ×4 at 0.5319 0.9219 0.0147; neighbours 2 Os at 1.95 Å
O ×4 at 0.9146 0.9014 0.0164; neighbours 1 N at 1.23 Å, 2 K at 2.70–3.32 Å
O ×4 at 0.9578 0.9480 0.3129; neighbours 1 N at 1.25 Å, 3 K at 2.68–2.85 Å
O ×4 at 0.7046 0.0236 0.8281; neighbours 1 Os at 1.75 Å, 2 K at 2.70 Å
O ×4 at 0.6918 0.0269 0.3188; neighbours 1 Os at 1.75 Å, 2 K at 2.76–2.78 Å
O ×4 at 0.7495 0.1941 0.9658; neighbours 1 N at 1.24 Å, 2 K at 2.66–2.68 Å
O ×4 at 0.8822 0.1625 0.2563; neighbours 1 N at 1.24 Å, 3 K at 2.79–3.18 Å
O ×4 at 0.7091 0.7700 0.2811; neighbours 1 O at 1.27 Å, 2 K at 3.24–3.39 Å
Volume 239.4 Å³ per formula unit, formation energy -997 kJ/mol

BaV10O17
Space group C2/c (No. 15), 112 atoms in the conventional cell
Cell: a = 18.838 Å, b = 5.855 Å, c = 14.043 Å, β = 129.71 °
Ba ×4 at 0.5000 0.1234 0.7500; neighbours 12 O at 2.77–3.00 Å
V ×8 at 0.7680 0.3731 0.1079; neighbours 6 O at 1.91–2.08 Å
V ×8 at 0.7719 0.8765 0.1199; neighbours 6 O at 1.74–2.16 Å
V ×8 at 0.4086 0.3685 0.0849; neighbours 6 O at 1.80–2.06 Å, 1 V at 2.66 Å
V ×8 at 0.5885 0.6314 0.1020; neighbours 6 O at 1.91–2.11 Å, 1 V at 2.66 Å
V ×8 at 0.5921 0.1223 0.0908; neighbours 6 O at 1.92–2.09 Å
O ×8 at 0.6284 0.8816 0.2136; neighbours 3 V at 1.91–1.98 Å, 1 Ba at 2.77 Å
O ×8 at 0.6416 0.3683 0.2203; neighbours 3 V at 1.74–2.02 Å
O ×8 at 0.6937 0.6308 0.1019; neighbours 4 V at 1.96–2.03 Å
O ×8 at 0.7017 0.1263 0.1079; neighbours 3 V at 1.91 Å
O ×8 at 0.3262 0.1356 0.0799; neighbours 4 V at 2.02–2.16 Å, 1 Ba at 2.96 Å
O ×8 at 0.3270 0.6070 0.0810; neighbours 4 V at 1.98–2.08 Å, 1 Ba at 2.98 Å
O ×8 at 0.4601 0.6120 0.0380; neighbours 4 V at 1.97–2.11 Å, 1 Ba at 2.99 Å
O ×8 at 0.4649 0.1353 0.0394; neighbours 4 V at 2.02–2.07 Å, 1 Ba at 3.00 Å
O ×4 at 0.5000 0.6295 0.7500; neighbours 2 V at 1.80 Å, 2 Ba at 2.89–2.96 Å
Volume 297.9 Å³ per formula unit, formation energy -7145 kJ/mol

BaNi2P4
Space group I4/mmm (No. 139), 14 atoms in the conventional cell
Cell: a = 6.539 Å, c = 5.739 Å
Ba ×2 at 0.5000 0.5000 0.5000; neighbours 16 P at 3.27–3.68 Å, 8 Ni at 3.57 Å
Ni ×4 at 0.0000 0.5000 0.7500; neighbours 4 P at 2.22 Å, 2 Ni at 2.87 Å, 4 Ba at 3.57 Å
P ×8 at 0.5000 0.7410 0.0000; neighbours 2 Ni at 2.22 Å, 2 P at 2.23 Å, 4 Ba at 3.27–3.68 Å
Volume 122.7 Å³ per formula unit, formation energy -492 kJ/mol
Same arrangement of atoms: BaPd2P4

K8SbO3
Space group Pm-3m (No. 221), 12 atoms in the conventional cell
Cell: a = 6.891 Å
K ×8 at 0.2717 0.2717 0.2717; neighbours 3 O at 2.91 Å, 1 Sb at 3.24 Å
Sb ×1 at 0.0000 0.0000 0.0000; neighbours 8 K at 3.24 Å
O ×3 at 0.0000 0.5000 0.5000; neighbours 8 K at 2.91 Å
Volume 327.2 Å³ per formula unit, formation energy -940 kJ/mol
Same arrangement of atoms: Mg3TiH8, Rb8AsO3, Rb8SbO3, MgTi3H8